Crystal structure (calculated, from a machine-learned potential, ±0.03 eV/atom)

Na2Er2B2TeO10
Space group P2_1/c (No. 14), 34 atoms in the conventional cell
Cell: a = 6.257 Å, b = 9.881 Å, c = 6.690 Å, β = 104.09 °
Na ×4; neighbours 8 O at 2.30–2.94 Å
Er ×4; neighbours 7 O at 2.18–2.42 Å
B ×4; neighbours 3 O at 1.34–1.42 Å
Te ×2; neighbours 6 O at 1.89–1.97 Å
O ×4; neighbours 1 B at 1.34 Å, 1 Er at 2.18 Å, 2 Na at 2.30–2.91 Å
O ×4; neighbours 1 Te at 1.90 Å, 2 Er at 2.27–2.34 Å, 1 Na at 2.56 Å
O ×4; neighbours 1 B at 1.42 Å, 1 Te at 1.97 Å, 2 Na at 2.49–2.56 Å
O ×4; neighbours 1 B at 1.37 Å, 2 Er at 2.27–2.31 Å, 1 Na at 2.40 Å
O ×4; neighbours 1 Te at 1.89 Å, 2 Er at 2.29–2.42 Å, 2 Na at 2.79–2.94 Å
Volume 200.6 Å³ per formula unit, formation energy -2.741 eV/atom